# SrMg6B polymorphs (computed, from a machine-learned potential, ±7 meV/atom)

A) Pm, 183.9 Å³ per formula unit, relative energy 0 meV/atom
   Sr: 2 B at 2.96 Å, 10 Mg at 3.27–3.80 Å, 2 Sr at 3.46 Å
   Mg: 2 B at 2.40 Å, 10 Mg at 2.99–3.51 Å, 1 Sr at 3.60 Å
   Mg: 2 B at 2.47 Å, 9 Mg at 3.08–3.46 Å, 1 Sr at 3.27 Å
   Mg: 9 Mg at 3.05–3.51 Å, 2 Sr at 3.54 Å
   Mg: 9 Mg at 3.01–3.46 Å, 2 Sr at 3.77 Å
   Mg: 1 B at 2.63 Å, 9 Mg at 2.99–3.46 Å, 2 Sr at 3.80 Å
   Mg: 8 Mg at 3.00–3.46 Å, 2 Sr at 3.64 Å
   B: 5 Mg at 2.40–2.63 Å, 2 Sr at 2.96 Å

B) Amm2, 189.2 Å³ per formula unit, relative energy 113 meV/atom
   Sr: 14 Mg at 3.25–3.98 Å, 2 B at 3.39 Å, 2 Sr at 4.58 Å
   Mg: 1 B at 2.45 Å, 8 Mg at 2.87–3.38 Å, 2 Sr at 3.72–3.88 Å
   Mg: 2 B at 2.67 Å, 6 Mg at 2.75–3.35 Å, 2 Sr at 3.25 Å
   Mg: 8 Mg at 2.95–3.30 Å, 2 Sr at 3.26 Å
   Mg: 8 Mg at 3.10–3.38 Å, 4 Sr at 3.98 Å
   B: 6 Mg at 2.45–2.67 Å, 2 Sr at 3.39 Å


# SrB2O8 polymorphs

a) P-1, 116.6 Å³ per formula unit, relative energy 10 meV/atom
   Sr: 11 O at 2.49–3.08 Å
   B: 4 O at 1.42–1.47 Å
   O: 1 B at 1.42–1.47 Å, 1 O at 1.45–1.54 Å, 1 to 2 Sr at 2.49–3.08 Å
b) C2/c, 119.8 Å³ per formula unit, relative energy 0 meV/atom
   Sr: 12 O at 2.53–3.33 Å
   B: 4 O at 1.44–1.47 Å
   O: 1 O at 1.43–1.49 Å, 1 B at 1.44–1.47 Å, 1 to 3 Sr at 2.53–3.33 Å


# Li3TiB2O6 polymorphs (±1.9 kcal/mol)

1) P-1, 114.0 Å³ per formula unit, relative energy 2.4 kcal/mol; a = 5.025 Å, b = 5.914 Å, c = 7.803 Å, α = 79.4 °, β = 89.5 °, γ = 88.8 °
   Li: 4 O at 1.84–2.06 Å
   Ti: 5 O at 1.86–2.15 Å
   B: 3 O at 1.34–1.40 Å
   O: 1 B at 1.34–1.40 Å, 0 to 1 Ti at 1.86–2.15 Å, 1 to 3 Li at 1.84–2.06 Å
2) P2_1/c, 110.0 Å³ per formula unit, relative energy 0.0 kcal/mol; a = 5.124 Å, b = 8.827 Å, c = 10.938 Å, β = 117.2 °
   Li: 4 to 5 O at 1.89–2.25 Å
   Ti: 5 O at 1.88–2.08 Å
   B: 3 O at 1.37–1.39 Å
   O: 1 B at 1.37–1.39 Å, 1 to 4 Li at 1.89–2.25 Å, 0 to 1 Ti at 1.88–2.08 Å
3) P-1, 110.0 Å³ per formula unit, relative energy 2.3 kcal/mol; a = 5.096 Å, b = 5.879 Å, c = 7.489 Å, α = 79.1 °, β = 89.9 °, γ = 87.2 °
   Li: 4 to 5 O at 1.84–2.42 Å
   Ti: 6 O at 1.87–2.29 Å
   B: 3 O at 1.35–1.40 Å
   O: 1 B at 1.35–1.40 Å, 2 to 4 Li at 1.84–2.42 Å, 0 to 2 Ti at 1.87–2.29 Å


# TiB polymorphs (±7 meV/atom)

1) F-43m, 30.4 Å³ per formula unit, energy above the lowest 1660 meV/atom
   Ti: 4 B at 2.15 Å, 12 Ti at 3.50 Å
   B: 4 Ti at 2.15 Å
2) Pnma, 21.1 Å³ per formula unit, energy above the lowest 0 meV/atom
   Ti: 7 B at 2.35–2.54 Å, 10 Ti at 2.87–3.26 Å
   B: 2 B at 1.81 Å, 7 Ti at 2.35–2.54 Å